Mixtures of solids and their lowest-energy products at 0 K (computed)

Li2Se + Er: no products of lower energy found
ScCl3 + Gd = Sc + GdCl3   -15 ± 2 kcal/mol
PbS + BaS: no products of lower energy found
Hg2F2 + HoF3: no products of lower energy found
MoO2 + Fe2O3: no products of lower energy found
PCl5 + CaCl2: no products of lower energy found